Relaxed crystal structures (computed, from a machine-learned potential, ±0.05 eV/atom)

### Mg5Zn
Space group R32 (No. 155), 18 atoms in the conventional cell
Cell: a = 5.369 Å, c = 15.169 Å
Mg ×9; neighbours 10 Mg at 3.07–3.16 Å, 2 Zn at 3.09 Å
Mg ×6; neighbours 9 Mg at 3.09–3.12 Å, 3 Zn at 3.10 Å
Zn ×3; neighbours 12 Mg at 3.09 Å
Volume 126.2 Å³ per formula unit, formation energy 0.009 eV/atom

---

### CeCuSn
Space group P6_3mc (No. 186), 6 atoms in the conventional cell
Cell: a = 4.563 Å, c = 7.785 Å
Ce ×2; neighbours 6 Cu at 3.11–3.46 Å, 6 Sn at 3.20–3.36 Å, 8 Ce at 3.89–4.56 Å
Cu ×2; neighbours 3 Sn at 2.67 Å, 6 Ce at 3.11–3.46 Å
Sn ×2; neighbours 3 Cu at 2.67 Å, 6 Ce at 3.20–3.36 Å
Volume 70.2 Å³ per formula unit, formation energy -0.704 eV/atom

---

### K3AsSe4
Space group Pnma (No. 62), 32 atoms in the conventional cell
Cell: a = 9.382 Å, b = 10.879 Å, c = 9.723 Å
K ×4; neighbours 7 Se at 3.21–3.71 Å
K ×8; neighbours 7 Se at 3.24–3.64 Å
As ×4; neighbours 4 Se at 2.30–2.33 Å
Se ×8; neighbours 1 As at 2.31 Å, 5 K at 3.35–3.71 Å
Se ×4; neighbours 1 As at 2.30 Å, 5 K at 3.21–3.32 Å
Se ×4; neighbours 1 As at 2.33 Å, 6 K at 3.38–3.64 Å
Volume 248.1 Å³ per formula unit, formation energy -0.964 eV/atom